Crystal structures (computed, machine-learned potential, ±0.03 eV/atom)

CsFe2F6
Space group Pnma (No. 62), 36 atoms in the conventional cell
Cell: a = 7.163 Å, b = 7.440 Å, c = 10.291 Å
Cs ×4 at 0.9883 0.2500 0.1271; neighbours 14 F at 3.07–3.94 Å
Fe ×4 at 0.7838 0.2500 0.7642; neighbours 6 F at 1.97–2.08 Å
Fe ×4 at 0.0000 0.0000 0.5000; neighbours 6 F at 1.91–1.95 Å
F ×8 at 0.1438 0.9762 0.3441; neighbours 2 Fe at 1.91–2.08 Å, 2 Cs at 3.21 Å
F ×8 at 0.7236 0.4371 0.9078; neighbours 2 Fe at 1.92–2.08 Å, 2 Cs at 3.13–3.26 Å
F ×4 at 0.4505 0.2500 0.0467; neighbours 2 Fe at 1.95 Å, 3 Cs at 3.37–3.94 Å
F ×4 at 0.5458 0.2500 0.6686; neighbours 2 Fe at 1.97–2.00 Å, 3 Cs at 3.07–3.75 Å
Volume 137.1 Å³ per formula unit, formation energy −2.735 eV/atom

Cs2KFeF6
Space group Fm-3m (No. 225), 40 atoms in the conventional cell
Cell: a = 8.967 Å
Cs ×8 at 0.7500 0.2500 0.2500; neighbours 12 F at 3.19 Å
K ×4 at 0.0000 0.0000 0.0000; neighbours 6 F at 2.55 Å
Fe ×4 at 0.0000 0.5000 0.0000; neighbours 6 F at 1.94 Å
F ×24 at 0.0000 0.0000 0.2841; neighbours 1 Fe at 1.94 Å, 1 K at 2.55 Å, 4 Cs at 3.19 Å
Volume 180.3 Å³ per formula unit, formation energy −2.965 eV/atom
Same arrangement of atoms: Cs2TlAsBr6, Rb2KInF6, Cs2TlSbF6, Ba2PbUO6

CsMnFeF6
Space group Imma (No. 74), 36 atoms in the conventional cell
Cell: a = 7.444 Å, b = 7.462 Å, c = 10.501 Å
Cs ×4 at 0.0000 0.2500 0.1257; neighbours 18 F at 3.08–3.85 Å
Mn ×4 at 0.2500 0.7500 0.2500; neighbours 6 F at 2.05–2.10 Å
Fe ×4 at 0.0000 0.5000 0.5000; neighbours 6 F at 1.91–1.95 Å
F ×4 at 0.5000 0.2500 0.0526; neighbours 2 Fe at 1.95 Å, 3 Cs at 3.38–3.80 Å
F ×4 at 0.5000 0.2500 0.6673; neighbours 2 Mn at 2.05 Å, 3 Cs at 3.08–3.76 Å
F ×16 at 0.3168 0.4585 0.8761; neighbours 1 Fe at 1.91 Å, 1 Mn at 2.10 Å, 3 Cs at 3.21–3.85 Å
Volume 145.8 Å³ per formula unit, formation energy −2.897 eV/atom

Cs2FeOF5
Space group Cmcm (No. 63), 36 atoms in the conventional cell
Cell: a = 9.428 Å, b = 8.245 Å, c = 9.084 Å
Cs ×8 at 0.2238 0.5000 0.5000; neighbours 10 F at 3.01–3.33 Å, 2 O at 3.67 Å
Fe ×4 at 0.5000 0.7438 0.7500; neighbours 5 F at 1.85–1.90 Å
O ×4 at 0.5000 0.3504 0.7500; neighbours 4 Cs at 3.67 Å
F ×8 at 0.7006 0.7226 0.7500; neighbours 1 Fe at 1.90 Å, 4 Cs at 3.01–3.23 Å
F ×4 at 0.5000 0.9678 0.7500; neighbours 1 Fe at 1.85 Å, 4 Cs at 3.11 Å
F ×8 at 0.5000 0.6923 0.5485; neighbours 1 Fe at 1.88 Å, 4 Cs at 3.08–3.33 Å
Volume 176.5 Å³ per formula unit, formation energy −2.238 eV/atom

Crystal structure (±0.7 kcal/mol per atom)

Cs2Fe2P3O8F7
Space group Aea2 (No. 41), 88 atoms in the conventional cell
Cell: a = 11.690 Å, b = 8.312 Å, c = 13.857 Å
Cs ×8 at 0.1612 0.8687 0.8265
Fe ×8 at 0.0643 0.7136 0.5173
P ×4 at 0.0000 0.0000 0.2059
P ×8 at 0.1708 0.0785 0.5613
O ×8 at 0.0900 0.1854 0.5062
O ×8 at 0.1311 0.9074 0.5743
O ×8 at 0.2084 0.5881 0.5254
O ×8 at 0.0163 0.1540 0.1551
F ×8 at 0.0911 0.7392 0.3863
F ×8 at 0.1756 0.1440 0.6676
F ×4 at 0.0000 0.0000 0.9809
F ×8 at 0.1000 0.9867 0.2776
Volume 336.6 Å³ per formula unit, formation energy -1328 kcal/mol